Relaxed crystal structure (calculated, machine-learned potential, ±0.03 eV/atom)

KGdW2O8
Space group C2/c (No. 15), 48 atoms in the conventional cell
Cell: a = 10.639 Å, b = 10.415 Å, c = 7.547 Å, β = 130.74 °
K ×4; neighbours 12 O at 2.79–3.37 Å
Gd ×4; neighbours 8 O at 2.29–2.66 Å
W ×8; neighbours 6 O at 1.78–2.31 Å
O ×8; neighbours 1 W at 1.78 Å, 1 Gd at 2.31 Å, 2 K at 2.92–3.37 Å
O ×8; neighbours 2 W at 1.95–2.10 Å, 1 Gd at 2.29 Å, 1 K at 3.01 Å
O ×8; neighbours 1 W at 1.83 Å, 2 Gd at 2.36–2.66 Å, 1 K at 3.14 Å
O ×8; neighbours 2 W at 1.78–2.31 Å, 2 K at 2.79–2.83 Å
Volume 158.4 Å³ per formula unit, formation energy -2.718 eV/atom